## Crystal structures of InGeCl3 (computed, ±7 meV/atom)

1) R3c, 142.1 Å³ per formula unit, relative energy 0 meV/atom; a = 7.958 Å, c = 15.550 Å
   In (0.000, 0.000, 0.258): 6 Cl at 3.20–3.24 Å
   Ge (0.000, 0.000, 0.006): 3 Cl at 2.36 Å
   Cl (0.301, 0.894, 0.588): 1 Ge at 2.36 Å, 2 In at 3.20–3.24 Å
2) Cm, 144.3 Å³ per formula unit, relative energy 16 meV/atom; a = 8.579 Å, b = 6.955 Å, c = 5.671 Å, β = 121.5 °
   In (0.456, 0.500, 0.026): 4 Cl at 3.26–3.32 Å
   Ge (0.005, 0.500, 0.494): 3 Cl at 2.29–2.32 Å
   Cl (0.815, 0.246, 0.448): 1 Ge at 2.32 Å, 2 In at 3.26–3.32 Å
   Cl (0.887, 0.500, 0.027): 1 Ge at 2.29 Å

## Crystal structures of In3Ge (±3 kJ/mol)

a) Fm-3m, 95.5 Å³ per formula unit, relative energy 1.0 kJ/mol; a = 7.255 Å
   In (0.250, 0.250, 0.250): 4 Ge at 3.14 Å, 4 In at 3.14 Å
   In (0.500, 0.500, 0.500): 8 In at 3.14 Å
   Ge (0.000, 0.500, 0.500): 8 In at 3.14 Å
b) P6_3/mmc, 94.5 Å³ per formula unit, relative energy 0.0 kJ/mol; a = 6.426 Å, c = 5.286 Å
   In (0.339, 0.170, 0.750): 8 In at 3.16–3.27 Å, 4 Ge at 3.21 Å
   Ge (0.667, 0.333, 0.250): 12 In at 3.21 Å

## Crystal structures of InGeN2 (±7 meV/atom)

a) Pc, 54.1 Å³ per formula unit, energy above the lowest 36 meV/atom
   In: 4 N at 2.18–2.61 Å, 1 In at 2.84 Å
   In: 4 N at 2.26–2.88 Å, 1 In at 2.84 Å
   Ge: 4 N at 1.80–1.91 Å
   Ge: 4 N at 1.85–1.89 Å
   N: 2 Ge at 1.85–1.88 Å, 2 In at 2.26–2.31 Å
   N: 2 Ge at 1.88–1.91 Å, 2 In at 2.19–2.26 Å
   N: 2 Ge at 1.85–1.89 Å, 1 In at 2.18 Å
   N: 2 Ge at 1.80–1.84 Å, 3 In at 2.26–2.88 Å

b) Pbca, 52.3 Å³ per formula unit, energy above the lowest 0 meV/atom
   In: 4 N at 2.17–2.90 Å, 1 In at 2.83 Å
   In: 4 N at 2.22–2.39 Å, 1 In at 2.83 Å
   Ge: 4 N at 1.83–1.89 Å
   Ge: 4 N at 1.84–1.91 Å
   N: 2 Ge at 1.85 Å, 2 In at 2.23–2.45 Å
   N: 2 Ge at 1.88–1.91 Å, 2 In at 2.17–2.39 Å
   N: 2 Ge at 1.83 Å, 2 In at 2.24–2.90 Å
   N: 2 Ge at 1.89 Å, 2 In at 2.22–2.33 Å

## Relaxed crystal structures (±1.2 kcal/mol per atom)

Na3InSiGeP2O12
Space group Cc (No. 9), 240 atoms in the conventional cell
Cell: a = 14.920 Å, b = 8.719 Å, c = 21.668 Å, β = 91.01 °
Na ×4 at 0.5046 0.5128 0.5010; neighbours 7 O at 2.19–2.96 Å
Na ×4 at 0.6905 0.9535 0.1723; neighbours 7 O at 2.34–2.89 Å
Na ×4 at 0.3222 0.9225 0.8287; neighbours 7 O at 2.32–3.04 Å
Na ×4 at 0.5022 0.1767 0.7585; neighbours 8 O at 2.25–2.80 Å
Na ×4 at 0.6816 0.7179 0.7634; neighbours 7 O at 2.30–2.67 Å
Na ×4 at 0.6453 0.6536 0.4147; neighbours 7 O at 2.29–2.93 Å
Na ×4 at 0.3486 0.7289 0.4141; neighbours 7 O at 2.28–2.86 Å
Na ×4 at 0.1530 0.1398 0.0844; neighbours 8 O at 2.26–2.90 Å
Na ×4 at 0.8364 0.1019 0.0779; neighbours 8 O at 2.27–2.76 Å
In ×4 at 0.4956 0.5341 0.6467; neighbours 6 O at 2.04–2.30 Å
In ×4 at 0.6713 0.9701 0.3277; neighbours 6 O at 2.05–2.23 Å
In ×4 at 0.3325 0.9580 0.9771; neighbours 6 O at 2.04–2.21 Å
Si ×4 at 0.8532 0.8824 0.7431; neighbours 4 O at 1.59–1.66 Å
Si ×4 at 0.6591 0.3169 0.4157; neighbours 4 O at 1.60–1.70 Å
Si ×4 at 0.6885 0.3085 0.0741; neighbours 4 O at 1.59–1.67 Å
Ge ×4 at 0.4924 0.4525 0.3394; neighbours 5 O at 1.77–1.99 Å
Ge ×4 at 0.6658 0.9447 0.0214; neighbours 6 O at 1.82–2.01 Å
Ge ×4 at 0.3367 0.0476 0.6780; neighbours 6 O at 1.82–1.98 Å
P ×4 at 0.1475 0.8941 0.7445; neighbours 4 O at 1.51–1.57 Å
P ×4 at 0.4890 0.8289 0.7515; neighbours 4 O at 1.50–1.59 Å
P ×4 at 0.8212 0.8963 0.4291; neighbours 4 O at 1.50–1.55 Å
P ×4 at 0.5180 0.8866 0.4254; neighbours 4 O at 1.50–1.55 Å
P ×4 at 0.4870 0.8465 0.0885; neighbours 4 O at 1.48–1.56 Å
P ×4 at 0.3342 0.2491 0.0755; neighbours 4 O at 1.50–1.57 Å
O ×4 at 0.5820 0.3717 0.6905; neighbours 1 P at 1.52 Å, 1 In at 2.13 Å, 2 Na at 2.55 Å
O ×4 at 0.5226 0.7168 0.7047; neighbours 1 P at 1.50 Å, 1 In at 2.06 Å, 1 Na at 2.67 Å
O ×4 at 0.8754 0.9591 0.6785; neighbours 1 Si at 1.59 Å, 1 In at 2.04 Å, 2 Na at 2.31–2.86 Å
O ×4 at 0.4389 0.5925 0.2922; neighbours 1 Si at 1.66 Å, 1 Ge at 1.77 Å, 1 Na at 2.35 Å
O ×4 at 0.4659 0.2643 0.3121; neighbours 1 P at 1.59 Å, 1 Ge at 1.79 Å, 1 Na at 2.72 Å
O ×4 at 0.1045 0.0059 0.2962; neighbours 1 P at 1.57 Å, 1 Ge at 1.99 Å, 2 Na at 2.38–2.93 Å
O ×4 at 0.7570 0.8209 0.3821; neighbours 1 P at 1.53 Å, 1 In at 2.16 Å, 2 Na at 2.33–2.61 Å
O ×4 at 0.6713 0.1879 0.3643; neighbours 1 Si at 1.60 Å, 1 In at 2.06 Å, 2 Na at 2.34–2.86 Å
O ×4 at 0.5624 0.8556 0.3623; neighbours 1 P at 1.55 Å, 1 In at 2.06 Å, 2 Na at 2.42 Å
O ×4 at 0.5883 0.0252 0.9642; neighbours 1 P at 1.54 Å, 1 Ge at 1.82 Å
O ×4 at 0.6503 0.7538 0.9856; neighbours 1 Si at 1.64 Å, 1 Ge at 1.85 Å, 1 Na at 2.36 Å
O ×4 at 0.7722 0.9824 0.9679; neighbours 1 P at 1.54 Å, 1 Ge at 2.01 Å, 2 Na at 2.47–2.76 Å
O ×4 at 0.4363 0.9367 0.0414; neighbours 1 P at 1.48 Å, 1 In at 2.07 Å
O ×4 at 0.3286 0.1779 0.0126; neighbours 1 P at 1.50 Å, 1 In at 2.07 Å, 1 Na at 2.31 Å
O ×4 at 0.2122 0.8857 0.0093; neighbours 1 Si at 1.60 Å, 1 In at 2.04 Å, 2 Na at 2.29–2.90 Å
O ×4 at 0.2720 0.1685 0.6255; neighbours 1 Si at 1.67 Å, 1 Ge at 1.82 Å, 1 Na at 2.46 Å
O ×4 at 0.3220 0.8690 0.6281; neighbours 1 P at 1.55 Å, 1 Ge at 1.91 Å, 1 Na at 2.68 Å
O ×4 at 0.4518 0.1065 0.6534; neighbours 1 P at 1.56 Å, 1 Ge at 1.88 Å, 1 Na at 2.46 Å
O ×4 at 0.6008 0.6020 0.5945; neighbours 1 Si at 1.59 Å, 1 In at 2.04 Å, 2 Na at 2.26–2.58 Å
O ×4 at 0.4163 0.6500 0.5803; neighbours 1 P at 1.51 Å, 1 In at 2.11 Å, 2 Na at 2.49 Å
O ×4 at 0.4829 0.3284 0.5808; neighbours 1 P at 1.54 Å, 3 Na at 2.27–2.55 Å, 1 In at 2.30 Å
O ×4 at 0.8942 0.9849 0.3935; neighbours 1 P at 1.55 Å, 1 Ge at 1.91 Å, 2 Na at 2.28–2.84 Å
O ×4 at 0.5636 0.4196 0.4048; neighbours 1 Si at 1.70 Å, 1 Ge at 1.78 Å, 2 Na at 2.38–2.42 Å
O ×4 at 0.4985 0.7320 0.4521; neighbours 1 P at 1.50 Å, 3 Na at 2.19–2.45 Å
O ×4 at 0.7581 0.0535 0.2636; neighbours 1 Si at 1.60 Å, 1 In at 2.05 Å, 2 Na at 2.30–2.37 Å
O ×4 at 0.5644 0.0576 0.2633; neighbours 1 P at 1.52 Å, 1 In at 2.23 Å, 3 Na at 2.25–2.89 Å
O ×4 at 0.6733 0.7640 0.2672; neighbours 1 P at 1.51 Å, 1 In at 2.22 Å, 3 Na at 2.61–3.04 Å
O ×4 at 0.5874 0.8915 0.0874; neighbours 1 P at 1.55 Å, 1 Ge at 1.92 Å, 2 Na at 2.40–2.44 Å
O ×4 at 0.7502 0.8557 0.0813; neighbours 1 P at 1.57 Å, 1 Ge at 1.95 Å, 3 Na at 2.34–2.50 Å
O ×4 at 0.6855 0.1219 0.0659; neighbours 1 Si at 1.64 Å, 1 Ge at 1.84 Å, 2 Na at 2.27–2.73 Å
O ×4 at 0.4319 0.0213 0.9115; neighbours 1 P at 1.54 Å, 1 In at 2.14 Å, 2 Na at 2.51–2.56 Å
O ×4 at 0.2416 0.0619 0.9072; neighbours 1 Si at 1.63 Å, 1 In at 2.21 Å, 3 Na at 2.37–2.43 Å
O ×4 at 0.3666 0.7203 0.9699; neighbours 1 P at 1.50 Å, 1 In at 2.14 Å, 2 Na at 2.60–2.96 Å
O ×4 at 0.2309 0.9859 0.7258; neighbours 1 P at 1.54 Å, 1 Ge at 1.98 Å, 2 Na at 2.31–2.65 Å
O ×4 at 0.4002 0.9110 0.7372; neighbours 1 P at 1.53 Å, 1 Ge at 1.98 Å, 2 Na at 2.32–2.80 Å
O ×4 at 0.3466 0.1941 0.7401; neighbours 1 Si at 1.65 Å, 1 Ge at 1.86 Å, 2 Na at 2.35–2.53 Å
Volume 234.9 Å³ per formula unit, formation energy -1117 kcal/mol

---

Li3VBSiO7
Space group P2_1/m (No. 11), 26 atoms in the conventional cell
Cell: a = 4.982 Å, b = 6.328 Å, c = 8.211 Å, β = 93.97 °
Li ×2 at 0.2554 0.2500 0.8923; neighbours 4 O at 1.97–2.12 Å
Li ×4 at 0.7331 0.9981 0.7644; neighbours 5 O at 1.95–2.39 Å
V ×2 at 0.2930 0.7500 0.6747; neighbours 6 O at 1.83–2.14 Å
Si ×2 at 0.2271 0.2500 0.5726; neighbours 4 O at 1.62 Å
B ×2 at 0.2291 0.7500 0.9643; neighbours 3 O at 1.34–1.43 Å
O ×2 at 0.8558 0.2500 0.8850; neighbours 1 B at 1.34 Å, 3 Li at 1.95–1.99 Å
O ×2 at 0.4872 0.7500 0.9152; neighbours 1 B at 1.37 Å, 3 Li at 1.97–2.39 Å, 1 V at 2.14 Å
O ×2 at 0.0391 0.7500 0.8260; neighbours 1 B at 1.43 Å, 1 V at 1.83 Å, 2 Li at 2.22 Å
O ×2 at 0.9051 0.2500 0.5257; neighbours 1 Si at 1.62 Å, 1 V at 1.86 Å
O ×2 at 0.6372 0.7500 0.6019; neighbours 1 Si at 1.63 Å, 1 V at 1.85 Å, 2 Li at 2.09 Å
O ×4 at 0.3218 0.0544 0.6893; neighbours 1 Si at 1.62 Å, 1 V at 1.93 Å, 2 Li at 2.12 Å
Volume 129.1 Å³ per formula unit, formation energy -788 kcal/mol

---

Hf6Zr8Ti5Ta5Nb3B54
Space group P1 (No. 1), 81 atoms in the conventional cell
Cell: a = 9.322 Å, b = 9.323 Å, c = 10.170 Å, α = 90.00 °, β = 89.99 °, γ = 60.01 °
Hf: neighbours 12 B at 2.43–2.51 Å, 0 to 4 Ti at 3.08–3.43 Å, 0 to 4 Ta at 3.08–3.36 Å, 0 to 5 Zr at 3.09–3.43 Å, 0 to 2 Hf at 3.12 Å, 0 to 2 Nb at 3.10–3.40 Å
Zr: neighbours 12 B at 2.46–2.52 Å, 0 to 1 Ti at 3.09–3.38 Å, 0 to 2 Nb at 3.08–3.42 Å, 1 to 3 Hf at 3.09–3.43 Å, 1 to 4 Zr at 3.10–3.44 Å, 0 to 3 Ta at 3.09–3.46 Å
Ta: neighbours 12 B at 2.43–2.50 Å, 0 to 3 Ti at 3.09–3.37 Å, 0 to 2 Nb at 3.10–3.35 Å, 1 to 3 Hf at 3.08–3.36 Å, 1 to 4 Zr at 3.09–3.46 Å, 0 to 2 Ta at 3.10–3.45 Å
Ti: neighbours 12 B at 2.41–2.48 Å, 1 to 3 Ti at 3.09–3.36 Å, 2 to 4 Hf at 3.08–3.43 Å, 1 to 2 Nb at 3.10–3.37 Å, 0 to 2 Ta at 3.09–3.37 Å, 0 to 3 Zr at 3.09–3.38 Å
Nb: neighbours 12 B at 2.42–2.50 Å, 1 to 5 Zr at 3.08–3.42 Å, 1 to 2 Ta at 3.10–3.35 Å, 1 Hf at 3.10–3.40 Å, 1 to 4 Ti at 3.10–3.37 Å
B: neighbours 3 B at 1.76–1.84 Å, 0 to 3 Ta at 2.43–2.50 Å, 0 to 3 Hf at 2.43–2.51 Å, 0 to 4 Zr at 2.46–2.52 Å, 0 to 3 Ti at 2.41–2.48 Å, 0 to 2 Nb at 2.42–2.50 Å
Volume 765.5 Å³ per formula unit, formation energy -1817 kcal/mol

## Relaxed crystal structures (±0.05 eV/atom)

Li2InGe
Space group P1 (No. 1), 4 atoms in the conventional cell
Cell: a = 3.147 Å, b = 4.642 Å, c = 5.511 Å, α = 83.99 °, β = 73.71 °, γ = 70.28 °
Li ×1 at 0.4283 0.1194 0.7755
Li ×1 at 0.0661 0.6309 0.9886
In ×1 at 0.8223 0.5911 0.5125
Ge ×1 at 0.6833 0.1586 0.2233
Volume 72.7 Å³ per formula unit, formation energy -0.161 eV/atom

LiIn4Ge4O14
Space group R3m (No. 160), 69 atoms in the conventional cell
Cell: a = 6.922 Å, c = 17.145 Å
Li ×3 at 0.3333 0.6667 0.4150
In ×9 at 0.8258 0.1742 0.6564
In ×3 at 0.0000 0.0000 0.4990
Ge ×9 at 0.5015 0.4985 0.5007
Ge ×3 at 0.6667 0.3333 0.3368
O ×3 at 0.0000 0.0000 0.3758
O ×3 at 0.0000 0.0000 0.6290
O ×9 at 0.5309 0.0618 0.3924
O ×9 at 0.8019 0.6039 0.5260
O ×9 at 0.4693 0.9385 0.6100
O ×9 at 0.2018 0.4035 0.4762
Volume 237.1 Å³ per formula unit, formation energy -1.860 eV/atom
Same arrangement of atoms: CaSm4Mo4O14, LiSc4Si4O14

LiIn4Ge4O14
Space group F-43m (No. 216), 92 atoms in the conventional cell
Cell: a = 9.835 Å
Li ×4 at 0.5000 0.5000 0.5000
In ×16 at 0.6248 0.3752 0.1248
Ge ×16 at 0.1308 0.3692 0.1308
O ×4 at 0.7500 0.2500 0.2500
O ×4 at 0.0000 0.5000 0.5000
O ×24 at 0.0000 0.0000 0.3013
O ×24 at 0.7500 0.7500 0.4513
Volume 237.8 Å³ per formula unit, formation energy -1.831 eV/atom

## Isostructural A2InGe2, A = La, Ce, Pr, Nd, Sm, Gd, Tb, Dy, Ho and Yb, P4/mbm (No. 127)

| compound | a (Å) | c (Å) | volume per formula unit (Å³) | A–Ge distance (Å) | formation energy (eV/atom) |
| --- | --- | --- | --- | --- | --- |
| La2InGe2 | 7.544 | 4.474 | 127.3 | 3.11 | -0.858 |
| Ce2InGe2 | 7.413 | 4.393 | 120.7 | 3.04 | -0.853 |
| Pr2InGe2 | 7.420 | 4.370 | 120.3 | 3.04 | -0.877 |
| Nd2InGe2 | 7.383 | 4.344 | 118.4 | 3.02 | -0.876 |
| Sm2InGe2 | 7.338 | 4.289 | 115.5 | 2.99 | -0.862 |
| Gd2InGe2 | 7.309 | 4.240 | 113.2 | 2.96 | -0.835 |
| Tb2InGe2 | 7.271 | 4.207 | 111.2 | 2.94 | -0.837 |
| Dy2InGe2 | 7.253 | 4.182 | 110.0 | 2.93 | -0.829 |
| Ho2InGe2 | 7.236 | 4.158 | 108.8 | 2.92 | -0.823 |
| Yb2InGe2 | 7.236 | 4.299 | 112.5 | 2.98 | -0.650 |

## Crystal structures of Na3InSiGeP2O12 (±3 kcal/mol)

A) Cc, 243.3 Å³ per formula unit, relative energy 5.7 kcal/mol
   Na: 5 to 8 O at 2.23–2.88 Å
   In: 6 O at 1.98–2.19 Å
   Si: 4 O at 1.58–1.69 Å
   Ge: 6 O at 1.82–2.00 Å
   P: 4 O at 1.50–1.55 Å
   O: 0 to 1 Si at 1.58–1.69 Å, 0 to 1 In at 1.98–2.19 Å, 1 to 2 Na at 2.23–2.88 Å, 0 to 1 P at 1.50–1.55 Å, 0 to 1 Ge at 1.82–2.00 Å

B) Cc, 234.9 Å³ per formula unit, relative energy 0.0 kcal/mol
   Na: 7 to 8 O at 2.19–3.04 Å
   In: 6 O at 2.04–2.30 Å
   Si: 4 O at 1.59–1.70 Å
   Ge: 5 to 6 O at 1.77–2.01 Å
   P: 4 O at 1.48–1.59 Å
   O: 0 to 1 P at 1.48–1.59 Å, 0 to 1 In at 2.04–2.30 Å, 0 to 3 Na at 2.19–3.04 Å, 0 to 1 Si at 1.59–1.70 Å, 0 to 1 Ge at 1.77–2.01 Å

## Crystal structures of InH6P2NO8 (±12 kJ/mol)

A) P2_1/c, 169.6 Å³ per formula unit, energy above the lowest 0.0 kJ/mol; a = 9.647 Å, b = 8.179 Å, c = 9.556 Å, β = 115.9 °
   In: 6 O at 2.11–2.17 Å
   P: 4 O at 1.51–1.59 Å
   H: 0 to 1 O at 0.98 Å, 0 to 1 N at 1.02 Å
   N: 4 H at 1.02 Å
   O: 1 P at 1.51–1.59 Å, 0 to 1 In at 2.11–2.17 Å, 0 to 1 H at 0.98 Å
B) P2_1/c, 170.7 Å³ per formula unit, energy above the lowest 31.5 kJ/mol; a = 9.852 Å, b = 8.371 Å, c = 9.416 Å, β = 118.5 °
   In: 6 O at 2.10–2.22 Å
   P: 4 O at 1.51–1.62 Å
   H: 0 to 1 O at 1.00 Å, 0 to 1 N at 1.02 Å
   N: 4 H at 1.02 Å
   O: 1 P at 1.51–1.62 Å, 0 to 1 H at 1.00 Å, 0 to 1 In at 2.10–2.22 Å

## Crystal structures of InHO2 (±7 meV/atom)

A) R3, 37.4 Å³ per formula unit, energy above the lowest 39 meV/atom; a = 7.510 Å, c = 9.178 Å
   In (0.667, 0.333, 0.844): 6 O at 2.13–2.24 Å
   In (0.837, 0.658, 0.162): 6 O at 2.13–2.25 Å
   H (0.333, 0.667, 0.687): 1 O at 1.03 Å
   H (0.798, 0.646, 0.671): 1 O at 1.02 Å
   O (0.333, 0.667, 0.799): 1 H at 1.03 Å, 3 In at 2.24 Å
   O (0.350, 0.424, 0.284): 3 In at 2.13 Å
   O (0.667, 0.333, 0.191): 3 In at 2.13 Å
   O (0.650, 0.573, 0.709): 1 H at 1.02 Å, 3 In at 2.22–2.25 Å

B) Pmn2_1, 39.4 Å³ per formula unit, energy above the lowest 0 meV/atom; a = 3.269 Å, b = 4.582 Å, c = 5.258 Å
   In (0.500, 0.725, 0.001): 6 O at 2.11–2.24 Å
   H (0.500, 0.809, 0.477): 1 O at 1.01 Å
   O (0.500, 0.520, 0.641): 3 In at 2.11 Å
   O (0.500, 0.986, 0.362): 1 H at 1.01 Å, 3 In at 2.23 Å

C) P2_13, 37.4 Å³ per formula unit, energy above the lowest 37 meV/atom; a = 5.307 Å
   In (0.488, 0.988, 0.512): 6 O at 2.13–2.24 Å
   H (0.028, 0.528, 0.972): 1 O at 1.02 Å
   O (0.138, 0.638, 0.862): 1 H at 1.02 Å, 3 In at 2.24 Å
   O (0.863, 0.363, 0.137): 3 In at 2.13 Å